## Crystal structures (computed, from a machine-learned potential, ±0.03 eV/atom)

CaCuSmClO3
Space group P4/nmm (No. 129), 14 atoms in the conventional cell
Cell: a = 3.876 Å, c = 13.282 Å
Ca ×2; neighbours 4 O at 2.47 Å, 5 Cl at 2.97–3.11 Å
Sm ×2; neighbours 8 O at 2.28–2.62 Å
Cu ×2; neighbours 4 O at 1.94 Å, 1 Cl at 2.71 Å
Cl ×2; neighbours 1 Cu at 2.71 Å, 5 Ca at 2.97–3.11 Å
O ×4; neighbours 2 Cu at 1.94 Å, 2 Ca at 2.47 Å, 2 Sm at 2.62 Å
O ×2; neighbours 4 Sm at 2.28 Å
Volume 99.7 Å³ per formula unit, formation energy -2.671 eV/atom

---

Ca2CuTe4Cl2O10
Space group P-1 (No. 2), 19 atoms in the conventional cell
Cell: a = 5.371 Å, b = 7.197 Å, c = 8.652 Å, α = 71.37 °, β = 79.14 °, γ = 77.62 °
Ca ×2; neighbours 7 O at 2.26–2.56 Å, 1 Cl at 3.37 Å
Cu ×1; neighbours 4 O at 1.94–2.00 Å, 2 Cl at 2.72 Å
Te ×2; neighbours 3 O at 1.85–1.93 Å
Te ×2; neighbours 4 O at 1.83–2.19 Å
Cl ×2; neighbours 1 Cu at 2.72 Å, 1 Ca at 3.37 Å
O ×2; neighbours 2 Te at 1.93–2.05 Å, 1 Ca at 2.33 Å
O ×2; neighbours 1 Te at 1.90 Å, 1 Cu at 2.00 Å, 1 Ca at 2.56 Å
O ×2; neighbours 1 Te at 1.83 Å, 2 Ca at 2.26–2.43 Å
O ×2; neighbours 1 Te at 1.85 Å, 1 Cu at 1.94 Å, 1 Ca at 2.31 Å
O ×2; neighbours 2 Te at 1.93–2.19 Å, 2 Ca at 2.54–2.55 Å
Volume 306.9 Å³ per formula unit, formation energy -1.701 eV/atom

---

CaClF
Space group P4/nmm (No. 129), 6 atoms in the conventional cell
Cell: a = 3.855 Å, c = 6.804 Å
Ca ×2; neighbours 4 F at 2.34 Å, 5 Cl at 2.94–3.06 Å
Cl ×2; neighbours 5 Ca at 2.94–3.06 Å
F ×2; neighbours 4 Ca at 2.34 Å
Volume 50.5 Å³ per formula unit, formation energy -3.541 eV/atom
Same arrangement of atoms: HfSO, TaNS

---

Na13Ca7S12Cl2O48F
Space group P1 (No. 1), 83 atoms in the conventional cell
Cell: a = 9.448 Å, b = 9.450 Å, c = 13.695 Å, α = 90.03 °, β = 90.17 °, γ = 119.92 °
Na: neighbours 0 to 1 F at 2.22 Å, 5 to 9 O at 2.26–3.05 Å, 0 to 1 Cl at 2.85–3.35 Å
Ca: neighbours 6 to 9 O at 2.28–3.07 Å, 0 to 1 Cl at 2.66–3.55 Å, 0 to 1 F at 2.14 Å
S: neighbours 4 O at 1.45–1.51 Å
Cl: neighbours 2 to 4 Ca at 2.66–3.55 Å, 0 to 4 Na at 2.85–3.35 Å
O: neighbours 1 S at 1.45–1.51 Å, 0 to 3 Ca at 2.28–3.07 Å, 0 to 3 Na at 2.26–3.05 Å
F: neighbours 1 Ca at 2.14 Å, 2 Na at 2.22 Å
Volume 1059.8 Å³ per formula unit, formation energy -2.306 eV/atom

---

Na13Ca7S12Cl2O48F
Space group P1 (No. 1), 83 atoms in the conventional cell
Cell: a = 9.384 Å, b = 9.393 Å, c = 13.638 Å, α = 90.21 °, β = 90.05 °, γ = 119.75 °
Na: neighbours 5 to 9 O at 2.27–3.04 Å, 0 to 1 Cl at 2.74–3.09 Å
Ca: neighbours 6 to 9 O at 2.33–3.14 Å, 0 to 1 F at 2.27–2.31 Å, 0 to 1 Cl at 2.84–3.24 Å
S: neighbours 4 O at 1.45–1.50 Å
Cl: neighbours 3 to 4 Na at 2.74–3.09 Å, 2 to 3 Ca at 2.84–3.24 Å
O: neighbours 1 S at 1.45–1.50 Å, 0 to 3 Na at 2.27–3.04 Å, 0 to 2 Ca at 2.33–3.14 Å
F: neighbours 3 Ca at 2.27–2.31 Å
Volume 1043.6 Å³ per formula unit, formation energy -2.315 eV/atom

---

Ca10P6ClO24F
Space group P3 (No. 143), 84 atoms in the conventional cell
Cell: a = 9.468 Å, c = 13.626 Å
Ca ×3; neighbours 6 O at 2.27–2.72 Å, 1 Cl at 2.65 Å
Ca ×3; neighbours 1 F at 2.33 Å, 6 O at 2.34–2.87 Å, 1 Cl at 3.40 Å
Ca ×1; neighbours 9 O at 2.46–2.75 Å
Ca ×1; neighbours 9 O at 2.40–2.68 Å
Ca ×1; neighbours 9 O at 2.37–2.86 Å
Ca ×1; neighbours 9 O at 2.36–2.85 Å
Ca ×3; neighbours 6 O at 2.26–2.78 Å, 2 Cl at 2.66–3.58 Å
Ca ×3; neighbours 1 F at 2.31 Å, 6 O at 2.33–2.80 Å
Ca ×1; neighbours 9 O at 2.44–2.61 Å
Ca ×1; neighbours 9 O at 2.41–2.80 Å
Ca ×1; neighbours 9 O at 2.35–2.99 Å
Ca ×1; neighbours 9 O at 2.40–2.76 Å
P ×3; neighbours 4 O at 1.53–1.54 Å
P ×3; neighbours 4 O at 1.53 Å
P ×3; neighbours 4 O at 1.53 Å
P ×3; neighbours 4 O at 1.53 Å
Cl ×1; neighbours 6 Ca at 2.66–3.40 Å
Cl ×1; neighbours 6 Ca at 2.65–3.58 Å
O ×3; neighbours 1 P at 1.53 Å, 3 Ca at 2.34–2.68 Å
O ×3; neighbours 1 P at 1.54 Å, 3 Ca at 2.30–2.75 Å
O ×3; neighbours 1 P at 1.54 Å, 3 Ca at 2.34–2.86 Å
O ×3; neighbours 1 P at 1.53 Å, 3 Ca at 2.35–2.85 Å
O ×3; neighbours 1 P at 1.54 Å, 3 Ca at 2.40–2.72 Å
O ×3; neighbours 1 P at 1.53 Å, 3 Ca at 2.36–2.87 Å
O ×3; neighbours 1 P at 1.54 Å, 3 Ca at 2.26–2.46 Å
O ×3; neighbours 1 P at 1.54 Å, 3 Ca at 2.38–2.46 Å
O ×3; neighbours 1 P at 1.53 Å, 3 Ca at 2.37–2.99 Å
O ×3; neighbours 1 P at 1.54 Å, 3 Ca at 2.33–2.76 Å
O ×3; neighbours 1 P at 1.53 Å, 3 Ca at 2.30–2.61 Å
O ×3; neighbours 1 P at 1.54 Å, 3 Ca at 2.33–2.80 Å
O ×3; neighbours 1 P at 1.54 Å, 3 Ca at 2.27–2.53 Å
O ×3; neighbours 1 P at 1.54 Å, 3 Ca at 2.38–2.45 Å
O ×3; neighbours 1 P at 1.54 Å, 3 Ca at 2.40–2.78 Å
O ×3; neighbours 1 P at 1.53 Å, 3 Ca at 2.35–2.80 Å
F ×1; neighbours 3 Ca at 2.33 Å
F ×1; neighbours 3 Ca at 2.31 Å
Volume 529.0 Å³ per formula unit, formation energy -3.316 eV/atom


## Crystal structure (±3 kJ/mol per atom)

Ca3Fe2Cl2O5
Space group I4/mmm (No. 139), 24 atoms in the conventional cell
Cell: a = 3.853 Å, c = 22.818 Å
Ca ×2 at 0.5000 0.5000 0.0000; neighbours 12 O at 2.72–2.87 Å
Ca ×4 at 0.5000 0.5000 0.8444; neighbours 4 O at 2.40 Å, 5 Cl at 2.95–3.17 Å
Fe ×4 at 0.5000 0.5000 0.5821; neighbours 5 O at 1.87–1.94 Å, 1 Cl at 2.81 Å
Cl ×4 at 0.5000 0.5000 0.7053; neighbours 1 Fe at 2.81 Å, 5 Ca at 2.95–3.17 Å
O ×2 at 0.0000 0.0000 0.0000; neighbours 2 Fe at 1.87 Å, 4 Ca at 2.72 Å
O ×8 at 0.5000 0.0000 0.9068; neighbours 2 Fe at 1.94 Å, 4 Ca at 2.40–2.87 Å
Volume 169.4 Å³ per formula unit, formation energy -2920 kJ/mol